Relaxed crystal structures (calculated, machine-learned potential, ±1.2 kcal/mol per atom)

CH4N4O2
Space group Fdd2 (No. 43), 176 atoms in the conventional cell
Cell: a = 16.801 Å, b = 26.828 Å, c = 3.567 Å
H ×16 at 0.9837 0.8082 0.7645; neighbours 1 N at 1.01 Å
H ×16 at 0.9394 0.8615 0.6056; neighbours 1 N at 1.02 Å
H ×16 at 0.9968 0.9393 0.7070; neighbours 1 N at 1.01 Å
H ×16 at 0.5836 0.9453 0.4818; neighbours 1 N at 1.04 Å
C ×16 at 0.5428 0.8739 0.3842; neighbours 3 N at 1.31–1.40 Å
N ×16 at 0.6095 0.8570 0.5837; neighbours 1 N at 1.27 Å, 1 C at 1.40 Å
N ×16 at 0.6293 0.8116 0.6298; neighbours 1 N at 1.27 Å, 1 O at 1.31 Å
N ×16 at 0.9865 0.8457 0.7425; neighbours 2 H at 1.01 Å, 1 C at 1.31 Å
N ×16 at 0.5410 0.9229 0.3553; neighbours 2 H at 1.01–1.04 Å, 1 C at 1.32 Å
O ×16 at 0.5854 0.7776 0.4674; neighbours 1 N at 1.31 Å, 1 O at 1.41 Å
O ×16 at 0.6372 0.9796 0.8163; neighbours 1 O at 1.41 Å
Volume 100.5 Å³ per formula unit, formation energy 21 kcal/mol

C2H9N7O6
Space group Pca2_1 (No. 29), 96 atoms in the conventional cell
Cell: a = 13.893 Å, b = 6.824 Å, c = 8.884 Å
H ×4 at 0.7467 0.8607 0.6422; neighbours 1 N at 1.02 Å
H ×4 at 0.6268 0.9342 0.6106; neighbours 1 N at 1.02 Å
H ×4 at 0.8405 0.0638 0.7939; neighbours 1 N at 1.02 Å
H ×4 at 0.8074 0.3088 0.8213; neighbours 1 N at 1.02 Å
H ×4 at 0.5900 0.2465 0.6116; neighbours 1 N at 1.03 Å
H ×4 at 0.5444 0.6754 0.8076; neighbours 1 N at 1.02 Å
H ×4 at 0.5703 0.5898 0.6236; neighbours 1 N at 1.01 Å
H ×4 at 0.6515 0.2729 0.9814; neighbours 1 N at 1.02 Å
H ×4 at 0.6347 0.5245 0.0067; neighbours 1 N at 1.01 Å
C ×4 at 0.7105 0.1338 0.7114; neighbours 3 N at 1.31–1.37 Å
C ×4 at 0.6182 0.4211 0.7935; neighbours 3 N at 1.31–1.37 Å
N ×4 at 0.6955 0.9668 0.6415; neighbours 2 H at 1.02 Å, 1 C at 1.31 Å
N ×4 at 0.7910 0.1724 0.7832; neighbours 2 H at 1.02 Å, 1 C at 1.31 Å
N ×4 at 0.6388 0.2706 0.6974; neighbours 1 H at 1.03 Å, 2 C at 1.37 Å
N ×4 at 0.5718 0.5719 0.7370; neighbours 2 H at 1.01 Å, 1 C at 1.31 Å
N ×4 at 0.6419 0.4084 0.9367; neighbours 2 H at 1.01 Å, 1 C at 1.32 Å
N ×4 at 0.0442 0.0379 0.0214; neighbours 3 O at 1.24–1.27 Å
N ×4 at 0.3636 0.3446 0.8181; neighbours 3 O at 1.24–1.26 Å
O ×4 at 0.1271 0.0139 0.9730; neighbours 1 N at 1.24 Å
O ×4 at 0.0069 0.9173 0.1081; neighbours 1 N at 1.24 Å
O ×4 at 0.9975 0.1895 0.9820; neighbours 1 N at 1.27 Å
O ×4 at 0.3745 0.4721 0.9181; neighbours 1 N at 1.25 Å
O ×4 at 0.4044 0.1832 0.8280; neighbours 1 N at 1.24 Å
O ×4 at 0.3105 0.3828 0.7068; neighbours 1 N at 1.26 Å
Volume 210.5 Å³ per formula unit, formation energy -191 kcal/mol

CH6N6O4
Space group P-1 (No. 2), 68 atoms in the conventional cell
Cell: a = 8.180 Å, b = 8.839 Å, c = 9.711 Å, α = 85.96 °, β = 69.49 °, γ = 69.78 °
H ×2 at 0.6349 0.0019 0.5834; neighbours 1 N at 1.01 Å
H ×2 at 0.0706 0.2656 0.1190; neighbours 1 N at 1.01 Å
H ×2 at 0.2961 0.2527 0.8941; neighbours 1 N at 1.01 Å
H ×2 at 0.0950 0.7820 0.3604; neighbours 1 N at 1.01 Å
H ×2 at 0.5977 0.1451 0.4553; neighbours 1 N at 1.01 Å
H ×2 at 0.9307 0.8105 0.5363; neighbours 1 N at 1.01 Å
H ×2 at 0.8384 0.3469 0.1380; neighbours 1 N at 1.01 Å
H ×2 at 0.9243 0.4443 0.7679; neighbours 1 N at 1.01 Å
H ×2 at 0.8023 0.0821 0.2135; neighbours 1 N at 1.01 Å
H ×2 at 0.7541 0.4366 0.9328; neighbours 1 N at 1.01 Å
H ×2 at 0.2371 0.3157 0.7375; neighbours 1 N at 1.01 Å
H ×2 at 0.0274 0.9539 0.1787; neighbours 1 N at 1.01 Å
C ×2 at 0.8513 0.9679 0.3898; neighbours 3 N at 1.33 Å
C ×2 at 0.0204 0.3373 0.9295; neighbours 3 N at 1.33 Å
N ×2 at 0.5613 0.8145 0.9672; neighbours 2 N at 1.36–1.37 Å
N ×2 at 0.2978 0.5196 0.3639; neighbours 2 N at 1.36 Å
N ×2 at 0.6044 0.8409 0.8216; neighbours 2 O at 1.23–1.24 Å, 1 N at 1.36 Å
N ×2 at 0.4803 0.4527 0.2770; neighbours 2 O at 1.23 Å, 1 N at 1.37 Å
N ×2 at 0.3764 0.8485 0.0483; neighbours 2 O at 1.23 Å, 1 N at 1.37 Å
N ×2 at 0.2522 0.4580 0.4992; neighbours 2 O at 1.23 Å, 1 N at 1.36 Å
N ×2 at 0.9729 0.3055 0.0709; neighbours 2 H at 1.01 Å, 1 C at 1.33 Å
N ×2 at 0.9025 0.0166 0.2532; neighbours 2 H at 1.01 Å, 1 C at 1.33 Å
N ×2 at 0.1982 0.3014 0.8473; neighbours 2 H at 1.01 Å, 1 C at 1.33 Å
N ×2 at 0.6831 0.0456 0.4842; neighbours 2 H at 1.01 Å, 1 C at 1.33 Å
N ×2 at 0.8899 0.4020 0.8695; neighbours 2 H at 1.01 Å, 1 C at 1.33 Å
N ×2 at 0.9684 0.8450 0.4319; neighbours 2 H at 1.01 Å, 1 C at 1.33 Å
O ×2 at 0.5083 0.4745 0.1447; neighbours 1 N at 1.24 Å
O ×2 at 0.3479 0.8417 0.1815; neighbours 1 N at 1.23 Å
O ×2 at 0.1026 0.5425 0.5879; neighbours 1 N at 1.23 Å
O ×2 at 0.4923 0.9070 0.7597; neighbours 1 N at 1.23 Å
O ×2 at 0.6074 0.3864 0.3248; neighbours 1 N at 1.23 Å
O ×2 at 0.7750 0.7954 0.7550; neighbours 1 N at 1.24 Å
O ×2 at 0.2520 0.8777 0.9966; neighbours 1 N at 1.23 Å
O ×2 at 0.3433 0.3240 0.5281; neighbours 1 N at 1.24 Å
Volume 154.0 Å³ per formula unit, formation energy -68 kcal/mol

CH5N3O4
Space group P2_1/c (No. 14), 52 atoms in the conventional cell
Cell: a = 7.903 Å, b = 8.171 Å, c = 7.247 Å, β = 102.84 °
H ×4 at 0.7724 0.1436 0.0245; neighbours 1 O at 1.00 Å
H ×4 at 0.5914 0.5363 0.3484; neighbours 1 N at 1.01 Å
H ×4 at 0.0062 0.8283 0.2570; neighbours 1 N at 1.01 Å
H ×4 at 0.1279 0.1757 0.3700; neighbours 1 N at 1.01 Å
H ×4 at 0.6326 0.7578 0.8986; neighbours 1 N at 1.02 Å
C ×4 at 0.8034 0.9111 0.0602; neighbours 1 O at 1.31 Å, 2 N at 1.31 Å
N ×4 at 0.3137 0.9188 0.5591; neighbours 3 O at 1.25 Å
N ×4 at 0.0991 0.2956 0.3432; neighbours 2 H at 1.01 Å, 1 C at 1.32 Å
N ×4 at 0.6652 0.6233 0.4278; neighbours 2 H at 1.01 Å, 1 C at 1.31 Å
O ×4 at 0.6458 0.2262 0.3938; neighbours 1 N at 1.25 Å
O ×4 at 0.5999 0.9669 0.3524; neighbours 1 N at 1.25 Å
O ×4 at 0.8121 0.0514 0.5745; neighbours 1 N at 1.25 Å
O ×4 at 0.8517 0.0620 0.1030; neighbours 1 H at 1.00 Å, 1 C at 1.31 Å
Volume 114.1 Å³ per formula unit, formation energy -159 kcal/mol

CH6N2O2
Space group Ibam (No. 72), 88 atoms in the conventional cell
Cell: a = 9.285 Å, b = 9.771 Å, c = 7.569 Å
H ×16 at 0.6240 0.4441 0.6632; neighbours 1 N at 1.04 Å
H ×16 at 0.7510 0.4346 0.8220; neighbours 1 N at 1.03 Å
H ×8 at 0.8968 0.5552 0.0000; neighbours 1 N at 1.01 Å
H ×8 at 0.8112 0.2838 0.5000; neighbours 1 N at 1.01 Å
C ×8 at 0.0314 0.7218 0.0000; neighbours 2 O at 1.27 Å, 1 N at 1.35 Å
N ×8 at 0.6871 0.5000 0.7500; neighbours 4 H at 1.03 Å
N ×8 at 0.9019 0.6585 0.0000; neighbours 2 H at 1.01 Å, 1 C at 1.35 Å
O ×8 at 0.0324 0.8517 0.0000; neighbours 1 C at 1.27 Å
O ×8 at 0.1452 0.6482 0.0000; neighbours 1 C at 1.28 Å
Volume 85.8 Å³ per formula unit, formation energy -178 kcal/mol

C2H5NO3
Space group C2/c (No. 15), 176 atoms in the conventional cell
Cell: a = 28.546 Å, b = 3.520 Å, c = 15.949 Å, β = 94.99 °
H ×8 at 0.3914 0.0918 0.5122; neighbours 1 C at 1.09 Å
H ×8 at 0.4643 0.6610 0.4667; neighbours 1 N at 1.02 Å
H ×8 at 0.3367 0.7069 0.3797; neighbours 1 O at 1.01 Å
H ×8 at 0.2392 0.9293 0.5639; neighbours 1 C at 1.09 Å
H ×8 at 0.2842 0.3121 0.7154; neighbours 1 N at 1.02 Å
H ×8 at 0.3056 0.2268 0.6164; neighbours 1 N at 1.01 Å
H ×8 at 0.1401 0.2780 0.7308; neighbours 1 C at 1.09 Å
H ×8 at 0.0903 0.0274 0.8681; neighbours 1 O at 1.01 Å
H ×8 at 0.0182 0.3200 0.3203; neighbours 1 C at 1.09 Å
H ×8 at 0.4470 0.8892 0.3704; neighbours 1 N at 1.01 Å
C ×8 at 0.3589 0.9896 0.4782; neighbours 1 H at 1.09 Å, 2 O at 1.21–1.32 Å
C ×8 at 0.2408 0.0304 0.6287; neighbours 1 H at 1.09 Å, 1 O at 1.25 Å, 1 N at 1.31 Å
C ×8 at 0.1090 0.2372 0.7652; neighbours 1 H at 1.09 Å, 2 O at 1.21–1.32 Å
C ×8 at 0.0137 0.2076 0.3828; neighbours 1 H at 1.09 Å, 1 O at 1.25 Å, 1 N at 1.31 Å
N ×8 at 0.2799 0.2045 0.6560; neighbours 2 H at 1.01 Å, 1 C at 1.31 Å
N ×8 at 0.4721 0.7630 0.4098; neighbours 2 H at 1.01 Å, 1 C at 1.31 Å
O ×8 at 0.3202 0.0450 0.5018; neighbours 1 C at 1.21 Å
O ×8 at 0.3671 0.8028 0.4095; neighbours 1 H at 1.01 Å, 1 C at 1.32 Å
O ×8 at 0.2068 0.9784 0.6719; neighbours 1 C at 1.25 Å
O ×8 at 0.0700 0.3422 0.7390; neighbours 1 C at 1.21 Å
O ×8 at 0.1194 0.0613 0.8374; neighbours 1 H at 1.01 Å, 1 C at 1.32 Å
O ×8 at 0.0471 0.0411 0.4239; neighbours 1 C at 1.25 Å
Volume 99.8 Å³ per formula unit, formation energy -188 kcal/mol

CH5NO2
Space group Pc (No. 7), 18 atoms in the conventional cell
Cell: a = 3.678 Å, b = 4.646 Å, c = 9.036 Å, β = 90.07 °
H ×2 at 0.8274 0.9628 0.4141; neighbours 1 N at 1.03 Å
H ×2 at 0.1555 0.7413 0.4799; neighbours 1 N at 1.04 Å
H ×2 at 0.8525 0.8960 0.5974; neighbours 1 N at 1.03 Å
H ×2 at 0.1704 0.0988 0.5087; neighbours 1 N at 1.03 Å
H ×2 at 0.4918 0.5560 0.2295; neighbours 1 C at 1.10 Å
C ×2 at 0.4972 0.6241 0.8090; neighbours 1 H at 1.10 Å, 2 O at 1.26 Å
N ×2 at 0.0015 0.0770 0.0014; neighbours 4 H at 1.03 Å
O ×2 at 0.5894 0.8673 0.7606; neighbours 1 C at 1.26 Å
O ×2 at 0.4116 0.5706 0.9409; neighbours 1 C at 1.26 Å
Volume 77.2 Å³ per formula unit, formation energy -155 kcal/mol

C6H17NO2P2
Space group P-1 (No. 2), 56 atoms in the conventional cell
Cell: a = 5.249 Å, b = 8.964 Å, c = 10.273 Å, α = 76.60 °, β = 89.79 °, γ = 87.36 °
P ×2 at 0.8364 0.9255 0.3017; neighbours 1 O at 1.50 Å, 3 C at 1.79–1.81 Å
P ×2 at 0.8624 0.5416 0.7831; neighbours 1 O at 1.50 Å, 3 C at 1.79–1.81 Å
H ×2 at 0.0086 0.7078 0.5260; neighbours 1 N at 1.01 Å
H ×2 at 0.7374 0.6600 0.3447; neighbours 1 C at 1.10 Å
H ×2 at 0.4978 0.7737 0.4041; neighbours 1 C at 1.09 Å
H ×2 at 0.5176 0.5864 0.6280; neighbours 1 C at 1.09 Å
H ×2 at 0.7666 0.4727 0.5774; neighbours 1 C at 1.10 Å
H ×2 at 0.7738 0.0592 0.4752; neighbours 1 C at 1.09 Å
H ×2 at 0.7739 0.1870 0.3142; neighbours 1 C at 1.09 Å
H ×2 at 0.5006 0.0794 0.3691; neighbours 1 C at 1.09 Å
H ×2 at 0.7507 0.8597 0.0937; neighbours 1 C at 1.09 Å
H ×2 at 0.4841 0.9582 0.1498; neighbours 1 C at 1.09 Å
H ×2 at 0.7518 0.0612 0.0761; neighbours 1 C at 1.09 Å
H ×2 at 0.7857 0.8006 0.8062; neighbours 1 C at 1.09 Å
H ×2 at 0.5162 0.6854 0.8512; neighbours 1 C at 1.09 Å
H ×2 at 0.7808 0.6617 0.9627; neighbours 1 C at 1.09 Å
H ×2 at 0.7894 0.2727 0.8252; neighbours 1 C at 1.09 Å
H ×2 at 0.7832 0.3432 0.9750; neighbours 1 C at 1.09 Å
H ×2 at 0.5189 0.3836 0.8621; neighbours 1 C at 1.09 Å
C ×2 at 0.7039 0.7517 0.3987; neighbours 2 H at 1.09 Å, 1 N at 1.46 Å, 1 P at 1.81 Å
C ×2 at 0.7246 0.5756 0.6167; neighbours 2 H at 1.09 Å, 1 N at 1.45 Å, 1 P at 1.81 Å
C ×2 at 0.7084 0.0776 0.3718; neighbours 3 H at 1.09 Å, 1 P at 1.79 Å
C ×2 at 0.6911 0.9538 0.1395; neighbours 3 H at 1.09 Å, 1 P at 1.79 Å
C ×2 at 0.7231 0.6879 0.8576; neighbours 3 H at 1.09 Å, 1 P at 1.79 Å
C ×2 at 0.7261 0.3672 0.8699; neighbours 3 H at 1.09 Å, 1 P at 1.79 Å
N ×2 at 0.8159 0.7164 0.5328; neighbours 1 H at 1.01 Å, 2 C at 1.45 Å
O ×2 at 0.1219 0.9131 0.2997; neighbours 1 P at 1.50 Å
O ×2 at 0.1479 0.5374 0.7825; neighbours 1 P at 1.50 Å
Volume 234.8 Å³ per formula unit, formation energy -251 kcal/mol